## Relaxed crystal structures (calculated, machine-learned potential, ±5 kJ/mol per atom)

MgMn6O4F8
Space group P1 (No. 1), 19 atoms in the conventional cell
Cell: a = 5.065 Å, b = 5.721 Å, c = 7.979 Å, α = 93.51 °, β = 90.49 °, γ = 92.33 °
Mg ×1 at 0.5138 0.1670 0.1715; neighbours 4 F at 1.91–2.12 Å, 2 O at 1.95–1.99 Å
Mn ×1 at 0.5121 0.5509 0.9574; neighbours 2 O at 2.02–2.39 Å, 4 F at 2.07–2.32 Å
Mn ×1 at 0.3293 0.7701 0.3641; neighbours 3 O at 1.95–2.05 Å, 1 F at 2.28 Å
Mn ×1 at 0.5065 0.1610 0.6631; neighbours 2 O at 1.86 Å, 4 F at 1.98–2.42 Å
Mn ×1 at 0.0514 0.3102 0.3210; neighbours 2 O at 1.85 Å, 4 F at 1.94–2.25 Å
Mn ×1 at 0.9881 0.6518 0.6646; neighbours 2 O at 2.05–2.18 Å, 4 F at 2.12–2.26 Å
Mn ×1 at 0.0036 0.0071 0.9863; neighbours 5 F at 2.06–2.17 Å, 1 O at 2.12 Å
O ×1 at 0.1722 0.0290 0.2313; neighbours 3 Mn at 1.85–2.12 Å, 1 Mg at 1.95 Å
O ×1 at 0.3380 0.4662 0.2258; neighbours 3 Mn at 1.86–2.39 Å, 1 Mg at 1.99 Å
O ×1 at 0.3196 0.8833 0.6000; neighbours 3 Mn at 1.86–2.18 Å
O ×1 at 0.6768 0.4424 0.7383; neighbours 3 Mn at 1.86–2.05 Å
F ×1 at 0.2162 0.3388 0.5726; neighbours 3 Mn at 1.98–2.26 Å
F ×1 at 0.1458 0.6848 0.9124; neighbours 3 Mn at 2.06–2.12 Å
F ×1 at 0.3550 0.1831 0.9265; neighbours 3 Mn at 2.08–2.24 Å, 1 Mg at 2.12 Å
F ×1 at 0.7103 0.1585 0.3892; neighbours 2 Mn at 2.00–2.42 Å, 1 Mg at 2.00 Å
F ×1 at 0.6464 0.8615 0.0888; neighbours 1 Mg at 1.98 Å, 2 Mn at 2.09–2.15 Å
F ×1 at 0.9163 0.6082 0.4002; neighbours 3 Mn at 1.94–2.28 Å
F ×1 at 0.7957 0.9770 0.7555; neighbours 3 Mn at 2.00–2.22 Å
F ×1 at 0.8170 0.3221 0.0814; neighbours 1 Mg at 1.91 Å, 3 Mn at 2.17–2.32 Å
Volume 230.6 Å³ per formula unit, formation energy -4775 kJ/mol

Na4UC3O11
Space group Cc (No. 9), 76 atoms in the conventional cell
Cell: a = 9.228 Å, b = 15.987 Å, c = 6.390 Å, β = 92.22 °
Na ×4 at 0.9384 0.5039 0.5783; neighbours 6 O at 2.33–2.62 Å
Na ×4 at 0.6550 0.6516 0.3657; neighbours 6 O at 2.30–2.59 Å
Na ×4 at 0.3484 0.7826 0.2845; neighbours 6 O at 2.30–2.68 Å
Na ×4 at 0.3053 0.5623 0.2810; neighbours 6 O at 2.30–2.58 Å
U ×4 at 0.4356 0.6660 0.8211; neighbours 8 O at 1.82–2.41 Å
C ×4 at 0.6364 0.8725 0.3584; neighbours 3 O at 1.25–1.31 Å
C ×4 at 0.0285 0.6646 0.3418; neighbours 3 O at 1.25–1.31 Å
C ×4 at 0.1430 0.9645 0.2811; neighbours 3 O at 1.25–1.31 Å
O ×4 at 0.7400 0.9279 0.3858; neighbours 1 C at 1.31 Å, 2 Na at 2.34–2.58 Å, 1 U at 2.40 Å
O ×4 at 0.8967 0.6884 0.3799; neighbours 1 C at 1.31 Å, 2 Na at 2.30–2.68 Å, 1 U at 2.39 Å
O ×4 at 0.5051 0.8916 0.3566; neighbours 1 C at 1.25 Å, 3 Na at 2.30–2.50 Å
O ×4 at 0.0673 0.5898 0.3488; neighbours 1 C at 1.25 Å, 3 Na at 2.30–2.55 Å
O ×4 at 0.1719 0.8858 0.2450; neighbours 1 C at 1.31 Å, 2 Na at 2.32–2.50 Å, 1 U at 2.40 Å
O ×4 at 0.6832 0.7971 0.3319; neighbours 1 C at 1.29 Å, 1 Na at 2.35 Å, 1 U at 2.41 Å
O ×4 at 0.0084 0.9782 0.3211; neighbours 1 C at 1.30 Å, 1 Na at 2.31 Å, 1 U at 2.40 Å
O ×4 at 0.7371 0.5205 0.2796; neighbours 1 C at 1.25 Å, 3 Na at 2.30–2.62 Å
O ×4 at 0.1139 0.7257 0.2952; neighbours 1 C at 1.30 Å, 1 Na at 2.35 Å, 1 U at 2.40 Å
O ×4 at 0.4646 0.6638 0.1051; neighbours 1 U at 1.82 Å, 3 Na at 2.38–2.49 Å
O ×4 at 0.4065 0.6678 0.5370; neighbours 1 U at 1.82 Å, 3 Na at 2.49–2.59 Å
Volume 235.5 Å³ per formula unit, formation energy -4089 kJ/mol

Ce4Te3N2
Space group Pnma (No. 62), 36 atoms in the conventional cell
Cell: a = 7.346 Å, b = 11.614 Å, c = 11.419 Å
Ce ×8 at 0.6494 0.9485 0.3905; neighbours 2 N at 2.30–2.37 Å, 5 Te at 3.32–3.50 Å
Ce ×4 at 0.7207 0.7500 0.0286; neighbours 2 N at 2.33 Å, 6 Te at 3.12–4.14 Å
Ce ×4 at 0.4104 0.2500 0.3398; neighbours 2 N at 2.33 Å, 4 Te at 3.23–3.29 Å
Te ×4 at 0.4186 0.7500 0.2295; neighbours 6 Ce at 3.12–3.40 Å
Te ×8 at 0.9324 0.5769 0.6356; neighbours 7 Ce at 3.23–4.14 Å
N ×8 at 0.0553 0.1217 0.0340; neighbours 4 Ce at 2.30–2.37 Å
Volume 243.5 Å³ per formula unit, formation energy -1550 kJ/mol

Y2MnSbO7
Space group Imma (No. 74), 44 atoms in the conventional cell
Cell: a = 7.030 Å, b = 7.354 Å, c = 10.195 Å
Y ×4 at 0.2500 0.7500 0.7500; neighbours 8 O at 2.18–2.50 Å
Y ×4 at 0.5000 0.0000 0.5000; neighbours 8 O at 2.23–2.53 Å
Mn ×4 at 0.7500 0.2500 0.7500; neighbours 6 O at 1.94–2.06 Å
Sb ×4 at 0.0000 0.5000 0.5000; neighbours 6 O at 1.95–2.00 Å
O ×4 at 0.5000 0.7500 0.6232; neighbours 4 Y at 2.18–2.23 Å
O ×4 at 0.0000 0.7500 0.5762; neighbours 2 Sb at 2.00 Å, 2 Y at 2.50 Å
O ×4 at 0.5000 0.2500 0.6702; neighbours 2 Mn at 1.94 Å, 2 Y at 2.53 Å
O ×16 at 0.7934 0.9671 0.3745; neighbours 1 Sb at 1.95 Å, 1 Mn at 2.06 Å, 2 Y at 2.44–2.46 Å
Volume 131.8 Å³ per formula unit, formation energy -3080 kJ/mol

Mg6MoSb
Space group Amm2 (No. 38), 16 atoms in the conventional cell
Cell: a = 5.099 Å, b = 5.919 Å, c = 10.751 Å
Mg ×4 at 0.0000 0.2477 0.4185; neighbours 8 Mg at 2.93–3.11 Å, 2 Sb at 3.05–3.09 Å, 2 Mo at 3.06–3.08 Å
Mg ×4 at 0.5000 0.7614 0.0831; neighbours 8 Mg at 2.82–3.19 Å, 2 Mo at 3.05 Å, 2 Sb at 3.13 Å
Mg ×2 at 0.5000 0.0000 0.3237; neighbours 10 Mg at 2.95–3.19 Å, 2 Mo at 3.06 Å
Mg ×2 at 0.5000 0.5000 0.3353; neighbours 10 Mg at 2.96–3.12 Å, 2 Sb at 3.10 Å
Sb ×2 at 0.0000 0.5000 0.1710; neighbours 2 Mo at 2.96 Å, 10 Mg at 3.05–3.13 Å
Mo ×2 at 0.0000 0.0000 0.1669; neighbours 2 Sb at 2.96 Å, 10 Mg at 3.05–3.08 Å
Volume 162.2 Å³ per formula unit, formation energy 111 kJ/mol

Co3V3Te2O16
Space group P1 (No. 1), 24 atoms in the conventional cell
Cell: a = 5.696 Å, b = 5.942 Å, c = 9.839 Å, α = 92.92 °, β = 90.97 °, γ = 117.77 °
V ×1 at 0.3314 0.2075 0.2203; neighbours 6 O at 1.69–2.26 Å, 1 Co at 2.69 Å
V ×1 at 0.2090 0.3008 0.6794; neighbours 5 O at 1.62–2.07 Å
V ×1 at 0.1050 0.7556 0.7363; neighbours 5 O at 1.60–2.00 Å
Co ×1 at 0.8455 0.1759 0.2300; neighbours 6 O at 1.89–1.95 Å, 1 V at 2.69 Å
Co ×1 at 0.8523 0.6691 0.2238; neighbours 6 O at 2.02–2.19 Å
Co ×1 at 0.6394 0.8458 0.6735; neighbours 6 O at 2.00–2.44 Å
Te ×1 at 0.7002 0.3447 0.4747; neighbours 6 O at 1.90–1.99 Å
Te ×1 at 0.3807 0.7300 0.0086; neighbours 3 O at 1.87–2.02 Å
O ×1 at 0.8303 0.1861 0.5964; neighbours 1 Te at 1.90 Å, 1 Co at 2.00 Å, 1 V at 2.07 Å
O ×1 at 0.9839 0.4711 0.3525; neighbours 2 Co at 1.90–2.12 Å, 1 Te at 1.91 Å
O ×1 at 0.6475 0.3057 0.1357; neighbours 1 V at 1.84 Å, 2 Co at 1.89–2.05 Å
O ×1 at 0.0450 0.0256 0.3140; neighbours 1 V at 1.79 Å, 2 Co at 1.94–2.02 Å
O ×1 at 0.0128 0.0116 0.7707; neighbours 2 V at 1.84 Å, 1 Co at 2.07 Å
O ×1 at 0.8190 0.6487 0.5897; neighbours 1 Te at 1.90 Å, 1 V at 2.00 Å, 1 Co at 2.04 Å
O ×1 at 0.5544 0.0532 0.3452; neighbours 1 Co at 1.89 Å, 1 Te at 1.93 Å, 1 V at 2.26 Å
O ×1 at 0.5212 0.4763 0.3560; neighbours 1 V at 1.90 Å, 1 Te at 1.95 Å, 1 Co at 2.19 Å
O ×1 at 0.7062 0.8750 0.1081; neighbours 1 Te at 1.87 Å, 2 Co at 1.92–2.13 Å
O ×1 at 0.3545 0.1815 0.5645; neighbours 1 V at 1.72 Å, 1 Te at 1.99 Å
O ×1 at 0.4448 0.4554 0.7952; neighbours 1 V at 1.62 Å, 1 Co at 2.44 Å
O ×1 at 0.4336 0.9234 0.8386; neighbours 1 V at 1.90 Å, 1 Te at 2.02 Å, 1 Co at 2.17 Å
O ×1 at 0.2538 0.6181 0.6184; neighbours 2 V at 1.82–1.91 Å, 1 Co at 2.02 Å
O ×1 at 0.1709 0.3344 0.1313; neighbours 1 V at 1.69 Å, 1 Co at 1.95 Å
O ×1 at 0.9565 0.5373 0.8396; neighbours 1 V at 1.60 Å
O ×1 at 0.2021 0.8671 0.1132; neighbours 1 Te at 1.87 Å, 1 V at 2.03 Å, 1 Co at 2.13 Å
Volume 294.0 Å³ per formula unit, formation energy -3704 kJ/mol

Ba3SrHg4O8
Space group P321 (No. 150), 48 atoms in the conventional cell
Cell: a = 6.691 Å, c = 25.003 Å
Ba ×2 at 0.3333 0.6667 0.2336
Ba ×2 at 0.3333 0.6667 0.7329
Ba ×2 at 0.6667 0.3333 0.9845
Ba ×2 at 0.6667 0.3333 0.4838
Ba ×1 at 0.0000 0.0000 0.0000
Sr ×1 at 0.0000 0.0000 0.5000
Sr ×2 at 0.0000 0.0000 0.2505
Hg ×6 at 0.1644 0.8215 0.8736
Hg ×6 at 0.1694 0.8300 0.3752
O ×6 at 0.6637 0.7065 0.8032
O ×6 at 0.6627 0.7050 0.3041
O ×6 at 0.3500 0.3157 0.0562
O ×6 at 0.3365 0.2952 0.5537
Volume 323.1 Å³ per formula unit, formation energy -2795 kJ/mol

---

Fe2O3
Space group P1 (No. 1), 80 atoms in the conventional cell
Cell: a = 8.557 Å, b = 10.306 Å, c = 10.683 Å, α = 86.53 °, β = 88.70 °, γ = 86.80 °
Fe: neighbours 4 to 6 O at 1.83–2.51 Å
O: neighbours 3 to 4 Fe at 1.83–2.51 Å
Volume 58.7 Å³ per formula unit, formation energy -743 kJ/mol

---

CaCo2O4
Space group Cm (No. 8), 84 atoms in the conventional cell
Cell: a = 10.749 Å, b = 5.826 Å, c = 14.606 Å, β = 92.73 °
Ca ×2 at 0.2245 0.0000 0.9659
Ca ×2 at 0.3328 0.5000 0.6724
Ca ×2 at 0.1759 0.5000 0.8497
Ca ×2 at 0.1464 0.0000 0.3312
Ca ×2 at 0.4915 0.5000 0.5021
Ca ×2 at 0.3172 0.0000 0.1624
Co ×4 at 0.4392 0.2489 0.8303
Co ×2 at 0.4952 0.0000 0.6192
Co ×2 at 0.0027 0.5000 0.0017
Co ×4 at 0.2424 0.7494 0.5005
Co ×2 at 0.3062 0.5000 0.2857
Co ×4 at 0.0570 0.2574 0.1679
Co ×2 at 0.1847 0.0000 0.7118
Co ×2 at 0.4916 0.0000 0.3817
Co ×2 at 0.4862 0.5000 0.0021
O ×4 at 0.0681 0.7579 0.9319
O ×2 at 0.0041 0.5000 0.7535
O ×2 at 0.3909 0.0000 0.8990
O ×4 at 0.3938 0.7654 0.5772
O ×2 at 0.0160 0.0000 0.7609
O ×2 at 0.3044 0.5000 0.4223
O ×4 at 0.2752 0.7661 0.7692
O ×2 at 0.3750 0.5000 0.9016
O ×2 at 0.1662 0.5000 0.5728
O ×4 at 0.2121 0.2617 0.2380
O ×2 at 0.3189 0.0000 0.4280
O ×4 at 0.0896 0.2652 0.4268
O ×2 at 0.1145 0.0000 0.0966
O ×2 at 0.1808 0.0000 0.5789
O ×2 at 0.4706 0.5000 0.2369
O ×2 at 0.1193 0.5000 0.0988
O ×4 at 0.4235 0.2388 0.0676
O ×2 at 0.4939 0.0000 0.2464
Volume 76.1 Å³ per formula unit, formation energy -1157 kJ/mol

---

Sr2CaEu
Space group Fm-3m (No. 225), 16 atoms in the conventional cell
Cell: a = 9.265 Å
Sr ×8 at 0.2500 0.2500 0.2500
Ca ×4 at 0.0000 0.0000 0.5000
Eu ×4 at 0.0000 0.0000 0.0000
Volume 198.8 Å³ per formula unit, formation energy 9 kJ/mol
Same arrangement of atoms: YTmRh2, NbTc2Ge, BeTaOs2, Tm2TcAg